Relaxed crystal structure (computed, from a machine-learned potential, ±0.03 eV/atom)

Na2LiNbF6
Space group P-1 (No. 2), 10 atoms in the conventional cell
Cell: a = 5.391 Å, b = 5.512 Å, c = 5.542 Å, α = 90.94 °, β = 118.60 °, γ = 117.31 °
Na ×2 at 0.4931 0.7101 0.2645; neighbours 6 F at 2.25–2.73 Å
Li ×1 at 0.0000 0.5000 0.5000; neighbours 6 F at 1.91–2.21 Å
Nb ×1 at 0.0000 0.0000 0.0000; neighbours 6 F at 2.05–2.12 Å
F ×2 at 0.5114 0.8830 0.7411; neighbours 1 Nb at 2.05 Å, 1 Li at 2.21 Å, 2 Na at 2.25–2.73 Å
F ×2 at 0.1410 0.3292 0.8318; neighbours 1 Nb at 2.05 Å, 1 Li at 2.05 Å, 2 Na at 2.36 Å
F ×2 at 0.1366 0.3257 0.3296; neighbours 1 Li at 1.91 Å, 1 Nb at 2.12 Å, 2 Na at 2.27–2.29 Å
Volume 122.4 Å³ per formula unit, formation energy −2.967 eV/atom


Relaxed crystal structures (±1.2 kcal/mol per atom)

### DyTmIr2
Space group Fm-3m (No. 225), 16 atoms in the conventional cell
Cell: a = 6.740 Å
Dy ×4; neighbours 8 Ir at 2.92 Å, 6 Tm at 3.37 Å, 12 Dy at 4.77 Å
Tm ×4; neighbours 8 Ir at 2.92 Å, 6 Dy at 3.37 Å
Ir ×8; neighbours 4 Dy at 2.92 Å, 4 Tm at 2.92 Å, 6 Ir at 3.37 Å
Volume 76.5 Å³ per formula unit, formation energy -77 kcal/mol
Same arrangement of atoms: PmAg2Zn, GdPd2In, ErNbOs2, TbPd2Cd

### CaC2
Space group C2/m (No. 12), 12 atoms in the conventional cell
Cell: a = 7.156 Å, b = 3.812 Å, c = 7.386 Å, β = 107.12 °
Ca ×4; neighbours 9 C at 2.56–2.91 Å, 11 Ca at 3.81–4.34 Å
C ×4; neighbours 1 C at 1.25 Å, 4 Ca at 2.59–2.77 Å
C ×4; neighbours 1 C at 1.25 Å, 5 Ca at 2.56–2.91 Å
Volume 48.1 Å³ per formula unit, formation energy -13 kcal/mol

### MgSm4Ir
Space group F-43m (No. 216), 96 atoms in the conventional cell
Cell: a = 13.871 Å
Sm ×16; neighbours 3 Ir at 2.86 Å, 9 Sm at 3.53–3.76 Å, 3 Mg at 3.55 Å
Sm ×24; neighbours 2 Ir at 2.84 Å, 2 Mg at 3.58 Å, 10 Sm at 3.67–3.73 Å
Sm ×24; neighbours 2 Mg at 3.36 Å, 2 Ir at 3.52 Å, 10 Sm at 3.53–3.71 Å
Mg ×16; neighbours 3 Mg at 3.10 Å, 9 Sm at 3.36–3.58 Å
Ir ×16; neighbours 9 Sm at 2.84–3.52 Å
Volume 166.8 Å³ per formula unit, formation energy -50 kcal/mol
Same arrangement of atoms: Pr4NiCd, MgHo4Ni, MgNd4Ni, Sm4PdCd